## Relaxed crystal structures (computed, machine-learned potential, ±0.03 eV/atom)

Cu3Te2Br2O6
Space group C2/m (No. 12), 26 atoms in the conventional cell
Cell: a = 9.309 Å, b = 6.260 Å, c = 8.137 Å, β = 107.86 °
Cu ×4 at 0.9146 0.0000 0.1391; neighbours 4 O at 1.91–2.13 Å, 1 Br at 2.44 Å
Cu ×2 at 0.5000 0.0000 0.0000; neighbours 4 O at 1.94 Å
Te ×4 at 0.6623 0.0000 0.7386; neighbours 3 O at 1.83–1.90 Å
Br ×4 at 0.7889 0.0000 0.3617; neighbours 1 Cu at 2.44 Å
O ×4 at 0.1397 0.0000 0.1273; neighbours 1 Te at 1.83 Å, 2 Cu at 2.07–2.13 Å
O ×8 at 0.5834 0.1956 0.8677; neighbours 1 Te at 1.90 Å, 2 Cu at 1.91–1.94 Å
Volume 225.7 Å³ per formula unit, formation energy -0.902 eV/atom

Cu6PS5Br
Space group R3c (No. 161), 78 atoms in the conventional cell
Cell: a = 6.800 Å, c = 33.721 Å
Cu ×18 at 0.2943 0.1595 0.2865; neighbours 3 S at 2.25–2.28 Å
Cu ×18 at 0.6149 0.6310 0.3785; neighbours 3 S at 2.31–2.36 Å, 1 Br at 2.57 Å
P ×6 at 0.6667 0.3333 0.4580; neighbours 4 S at 2.05 Å
S ×6 at 0.6667 0.3333 0.3971; neighbours 1 P at 2.05 Å, 3 Cu at 2.31 Å
S ×18 at 0.3406 0.1814 0.4790; neighbours 1 P at 2.05 Å, 3 Cu at 2.28–2.36 Å
S ×6 at 0.6667 0.3333 0.5775; neighbours 6 Cu at 2.25–2.32 Å
Br ×6 at 0.3333 0.6667 0.5401; neighbours 3 Cu at 2.57 Å
Volume 225.1 Å³ per formula unit, formation energy -0.413 eV/atom

Cu3P4S3Br3
Space group Pnma (No. 62), 52 atoms in the conventional cell
Cell: a = 18.609 Å, b = 9.791 Å, c = 6.530 Å
Cu ×4 at 0.8666 0.7500 0.0075; neighbours 1 P at 2.19 Å, 3 Br at 2.43–2.47 Å
Cu ×8 at 0.1835 0.0197 0.5011; neighbours 1 P at 2.22 Å, 3 Br at 2.44–2.50 Å
P ×4 at 0.9791 0.7500 0.9065; neighbours 3 S at 2.10 Å, 1 Cu at 2.19 Å
P ×8 at 0.1133 0.8648 0.6492; neighbours 1 S at 2.09 Å, 1 Cu at 2.22 Å, 2 P at 2.23–2.25 Å
P ×4 at 0.1541 0.7500 0.9204; neighbours 1 S at 2.10 Å, 2 P at 2.23 Å
S ×4 at 0.0647 0.7500 0.1162; neighbours 2 P at 2.10 Å
S ×8 at 0.0070 0.9154 0.7188; neighbours 2 P at 2.09 Å
Br ×8 at 0.8048 0.9534 0.8686; neighbours 3 Cu at 2.44–2.50 Å
Br ×4 at 0.1488 0.2500 0.6234; neighbours 3 Cu at 2.43–2.48 Å
Volume 297.4 Å³ per formula unit, formation energy -0.362 eV/atom